Relaxed crystal structures (calculated, ±0.05 eV per atom)

### BaAlPO5F
Space group P2_1/c (No. 14), 36 atoms in the conventional cell
Cell: a = 5.117 Å, b = 12.620 Å, c = 7.726 Å, β = 117.76 °
Ba ×4; neighbours 2 F at 2.65–2.77 Å, 10 O at 2.72–3.53 Å
Al ×2; neighbours 6 O at 1.83–1.94 Å
Al ×2; neighbours 2 F at 1.78 Å, 4 O at 1.90 Å
P ×4; neighbours 4 O at 1.52–1.55 Å
O ×4; neighbours 1 P at 1.54 Å, 1 Al at 1.83 Å, 2 Ba at 3.05–3.53 Å
O ×4; neighbours 2 Al at 1.90 Å, 1 Ba at 2.72 Å
O ×4; neighbours 1 P at 1.55 Å, 1 Al at 1.94 Å, 2 Ba at 2.78–2.84 Å
O ×4; neighbours 1 P at 1.54 Å, 1 Al at 1.91 Å, 2 Ba at 2.99–3.46 Å
O ×4; neighbours 1 P at 1.52 Å, 3 Ba at 2.80–2.86 Å
F ×4; neighbours 1 Al at 1.78 Å, 2 Ba at 2.65–2.77 Å
Volume 110.4 Å³ per formula unit, formation energy -27.57 eV per formula unit

### LaPrMn4Si4
Space group P4/mmm (No. 123), 10 atoms in the conventional cell
Cell: a = 4.005 Å, c = 10.597 Å
La ×1; neighbours 8 Si at 3.12 Å, 8 Mn at 3.34 Å, 4 La at 4.00 Å
Pr ×1; neighbours 8 Si at 3.10 Å, 8 Mn at 3.30 Å, 4 Pr at 4.00 Å
Mn ×4; neighbours 4 Si at 2.42 Å, 4 Mn at 2.83 Å, 2 Pr at 3.30 Å, 2 La at 3.34 Å
Si ×2; neighbours 4 Mn at 2.42 Å, 1 Si at 2.62 Å, 4 La at 3.12 Å
Si ×2; neighbours 4 Mn at 2.42 Å, 1 Si at 2.52 Å, 4 Pr at 3.10 Å
Volume 170.0 Å³ per formula unit, formation energy -6.05 eV per formula unit

### Ce3Ti6Fe23
Space group C2/m (No. 12), 64 atoms in the conventional cell
Cell: a = 9.885 Å, b = 8.644 Å, c = 10.625 Å, β = 95.89 °
Ce ×4; neighbours 18 Fe at 3.01–3.43 Å, 1 Ti at 3.15 Å, 4 Ce at 3.85–5.02 Å
Ce ×2; neighbours 4 Ti at 3.00–3.03 Å, 16 Fe at 3.04–3.34 Å, 2 Ce at 4.83 Å
Ti ×4; neighbours 10 Fe at 2.62–2.85 Å, 3 Ti at 2.63–3.04 Å, 1 Ce at 3.03 Å
Ti ×4; neighbours 8 Fe at 2.61–2.76 Å, 5 Ti at 2.64–3.06 Å, 1 Ce at 3.00 Å
Ti ×4; neighbours 10 Fe at 2.58–2.89 Å, 3 Ti at 2.63–3.06 Å, 1 Ce at 3.15 Å
Fe ×4; neighbours 6 Fe at 2.48–2.69 Å, 4 Ti at 2.65–2.76 Å, 2 Ce at 3.06–3.20 Å
Fe ×8; neighbours 7 Fe at 2.48–2.72 Å, 3 Ti at 2.67–2.81 Å, 2 Ce at 3.04–3.05 Å
Fe ×8; neighbours 8 Fe at 2.45–2.67 Å, 1 Ti at 2.66 Å, 3 Ce at 3.07–3.36 Å
Fe ×4; neighbours 8 Fe at 2.49–2.72 Å, 1 Ti at 2.62 Å, 3 Ce at 3.03–3.18 Å
Fe ×4; neighbours 6 Fe at 2.42–2.54 Å, 4 Ti at 2.61–2.63 Å, 2 Ce at 3.28 Å
Fe ×8; neighbours 9 Fe at 2.48–3.41 Å, 2 Ti at 2.85–2.89 Å, 2 Ce at 3.01–3.05 Å
Fe ×8; neighbours 7 Fe at 2.42–2.51 Å, 3 Ti at 2.60–2.65 Å, 2 Ce at 3.34 Å
Fe ×2; neighbours 8 Fe at 2.48 Å, 2 Ti at 2.58 Å, 2 Ce at 3.43 Å
Volume 451.5 Å³ per formula unit, formation energy -2.34 eV per formula unit

### SbSe6IF6
Space group P2/c (No. 13), 28 atoms in the conventional cell
Cell: a = 9.141 Å, b = 6.986 Å, c = 11.603 Å, β = 119.98 °
Sb ×2; neighbours 6 F at 1.88 Å
Se ×4; neighbours 2 Se at 2.37 Å, 1 I at 2.73 Å
Se ×4; neighbours 2 Se at 2.31–2.37 Å
Se ×4; neighbours 2 Se at 2.31–2.37 Å
I ×2; neighbours 2 Se at 2.73 Å
F ×4; neighbours 1 Sb at 1.88 Å
F ×4; neighbours 1 Sb at 1.88 Å
F ×4; neighbours 1 Sb at 1.88 Å
Volume 320.9 Å³ per formula unit, formation energy -17.23 eV per formula unit

### Li6Co5P8O28
Space group P-1 (No. 2), 94 atoms in the conventional cell
Cell: a = 9.030 Å, b = 10.306 Å, c = 12.808 Å, α = 87.71 °, β = 73.60 °, γ = 65.60 °
Li ×2; neighbours 3 O at 1.90–2.06 Å
Li ×2; neighbours 4 O at 1.89–2.10 Å
Li ×2; neighbours 4 O at 1.95–2.09 Å
Li ×1; neighbours 4 O at 2.01–2.18 Å
Li ×2; neighbours 4 O at 1.84–2.46 Å
Li ×2; neighbours 5 O at 1.95–2.44 Å
Li ×1; neighbours 6 O at 1.94–2.44 Å
O ×2; neighbours 2 P at 1.59–1.61 Å
O ×2; neighbours 1 P at 1.51 Å, 2 Li at 2.06–2.18 Å, 1 Co at 2.08 Å
O ×2; neighbours 1 P at 1.52 Å, 1 Li at 1.89 Å, 1 Co at 1.99 Å
O ×2; neighbours 1 P at 1.52 Å, 1 Co at 2.04 Å, 2 Li at 2.09 Å
O ×2; neighbours 1 P at 1.52 Å, 2 Li at 1.97–2.10 Å, 1 Co at 2.51 Å
O ×2; neighbours 1 P at 1.54 Å, 2 Co at 2.06 Å
O ×2; neighbours 1 P at 1.52 Å, 2 Li at 1.98–2.44 Å, 1 Co at 2.08 Å
O ×2; neighbours 1 P at 1.53 Å, 2 Co at 2.10–2.17 Å
O ×2; neighbours 1 P at 1.55 Å, 2 Li at 1.96–2.10 Å, 1 Co at 2.31 Å
O ×2; neighbours 1 P at 1.55 Å, 2 Li at 2.06–2.21 Å, 1 Co at 2.11 Å
O ×2; neighbours 2 P at 1.59–1.61 Å
O ×2; neighbours 1 P at 1.49 Å, 1 Co at 2.04 Å
O ×2; neighbours 1 P at 1.51 Å, 1 Li at 1.99 Å, 1 Co at 2.00 Å
O ×2; neighbours 1 P at 1.51 Å, 1 Co at 2.02 Å, 1 Li at 2.09 Å
O ×2; neighbours 1 P at 1.55 Å, 2 Li at 1.96–2.46 Å, 2 Co at 2.24–2.51 Å
O ×2; neighbours 1 P at 1.50 Å, 1 Li at 1.95 Å, 1 Co at 2.02 Å
O ×2; neighbours 2 P at 1.58–1.62 Å
O ×2; neighbours 1 P at 1.52 Å, 1 Li at 1.84 Å, 1 Co at 2.00 Å
O ×2; neighbours 1 P at 1.49 Å, 1 Li at 1.94 Å, 1 Co at 2.05 Å
O ×2; neighbours 1 P at 1.50 Å, 1 Co at 2.14 Å, 1 Li at 2.44 Å
O ×2; neighbours 1 P at 1.52 Å, 2 Co at 2.07–2.17 Å
O ×2; neighbours 1 P at 1.49 Å, 1 Co at 2.01 Å, 1 Li at 2.15 Å
O ×2; neighbours 1 P at 1.50 Å, 1 Li at 1.90 Å, 1 Co at 2.18 Å
O ×2; neighbours 2 P at 1.56–1.60 Å
O ×2; neighbours 1 P at 1.52 Å, 1 Li at 1.95 Å, 1 Co at 2.16 Å
O ×2; neighbours 1 P at 1.51 Å, 1 Li at 2.01 Å, 1 Co at 2.02 Å
O ×2; neighbours 1 P at 1.52 Å, 2 Co at 2.08–2.15 Å
O ×2; neighbours 1 P at 1.53 Å, 2 Co at 2.07 Å
P ×2; neighbours 4 O at 1.49–1.61 Å
P ×2; neighbours 4 O at 1.50–1.62 Å
P ×2; neighbours 4 O at 1.49–1.61 Å
P ×2; neighbours 4 O at 1.49–1.60 Å
P ×2; neighbours 4 O at 1.51–1.59 Å
P ×2; neighbours 4 O at 1.51–1.59 Å
P ×2; neighbours 4 O at 1.52–1.56 Å
P ×2; neighbours 4 O at 1.50–1.58 Å
Co ×2; neighbours 6 O at 1.99–2.51 Å
Co ×2; neighbours 6 O at 2.06–2.31 Å
Co ×2; neighbours 6 O at 2.02–2.16 Å
Co ×2; neighbours 6 O at 2.00–2.51 Å
Co ×2; neighbours 6 O at 2.01–2.18 Å
Volume 518.7 Å³ per formula unit, formation energy -110.15 eV per formula unit

### Pt3Te4
Space group C2/m (No. 12), 14 atoms in the conventional cell
Cell: a = 12.859 Å, b = 3.821 Å, c = 8.679 Å, β = 129.51 °
Te ×4; neighbours 4 Pt at 2.69–2.75 Å
Te ×4; neighbours 4 Pt at 2.63–2.87 Å
Pt ×2; neighbours 6 Te at 2.73–2.75 Å, 2 Pt at 2.86 Å
Pt ×4; neighbours 5 Te at 2.63–2.87 Å, 3 Pt at 2.86–3.11 Å
Volume 164.5 Å³ per formula unit, formation energy -1.30 eV per formula unit

### KGaFeC6N6
Space group F-43m (No. 216), 60 atoms in the conventional cell
Cell: a = 10.114 Å
K ×4
Ga ×4; neighbours 6 N at 2.01 Å
Fe ×4; neighbours 6 C at 1.89 Å
C ×24; neighbours 1 N at 1.17 Å, 1 Fe at 1.89 Å
N ×24; neighbours 1 C at 1.17 Å, 1 Ga at 2.01 Å
Volume 258.7 Å³ per formula unit, formation energy -0.11 eV per formula unit

### Li6NBr3
Space group P2_1/c (No. 14), 20 atoms in the conventional cell
Cell: a = 6.169 Å, b = 6.277 Å, c = 10.834 Å, β = 124.35 °
Li ×4; neighbours 1 N at 1.92 Å, 3 Br at 2.61–2.82 Å
Li ×4; neighbours 1 N at 1.91 Å, 3 Br at 2.60–3.08 Å
Li ×4; neighbours 1 N at 1.92 Å, 3 Br at 2.59–2.84 Å
Br ×4; neighbours 6 Li at 2.59–3.08 Å
Br ×2; neighbours 6 Li at 2.60–2.82 Å
N ×2; neighbours 6 Li at 1.91 Å
Volume 173.2 Å³ per formula unit, formation energy -12.43 eV per formula unit

---

Relaxed crystal structures (±1.2 kcal/mol per atom)

### CaFe5As3
Space group P2_1/m (No. 11), 18 atoms in the conventional cell
Cell: a = 7.198 Å, b = 3.794 Å, c = 9.660 Å, β = 100.59 °
Ca ×2 at 0.6923 0.7500 0.7827
Fe ×2 at 0.3724 0.7500 0.4967
Fe ×2 at 0.1194 0.2500 0.4901
Fe ×2 at 0.1834 0.7500 0.7145
Fe ×2 at 0.4135 0.2500 0.9067
Fe ×2 at 0.0366 0.2500 0.9203
As ×2 at 0.4010 0.2500 0.6607
As ×2 at 0.9308 0.2500 0.6677
As ×2 at 0.2572 0.7500 0.9797
Volume 129.6 Å³ per formula unit, formation energy -66 kcal/mol

---

### Na2SnH6O6
Space group P1 (No. 1), 15 atoms in the conventional cell
Cell: a = 5.783 Å, b = 5.784 Å, c = 5.790 Å, α = 61.26 °, β = 61.27 °, γ = 61.29 °
Na ×1 at 0.6677 0.6675 0.6640
Na ×1 at 0.3342 0.3342 0.3309
Sn ×1 at 0.0006 0.0020 0.9980
H ×1 at 0.3800 0.8634 0.1925
H ×1 at 0.1846 0.3866 0.8660
H ×1 at 0.8694 0.1805 0.3881
H ×1 at 0.6085 0.1249 0.8282
H ×1 at 0.8178 0.6156 0.1290
H ×1 at 0.1310 0.8146 0.6180
O ×1 at 0.0818 0.3738 0.7844
O ×1 at 0.7882 0.0811 0.3697
O ×1 at 0.3733 0.7909 0.0775
O ×1 at 0.9200 0.6301 0.2101
O ×1 at 0.2133 0.9193 0.6272
O ×1 at 0.6296 0.2155 0.9163
Volume 140.9 Å³ per formula unit, formation energy -519 kcal/mol

---

### Na14Cu2O9
Space group P-1 (No. 2), 25 atoms in the conventional cell
Cell: a = 6.557 Å, b = 6.579 Å, c = 9.168 Å, α = 89.13 °, β = 88.23 °, γ = 60.11 °
Na ×2 at 0.9689 0.3589 0.9047
Na ×2 at 0.6890 0.3772 0.5909
Na ×2 at 0.9359 0.6824 0.5967
Na ×2 at 0.0049 0.9978 0.2522
Na ×2 at 0.6788 0.9630 0.9123
Na ×2 at 0.3583 0.6779 0.9075
Na ×2 at 0.6304 0.0576 0.4075
Cu ×2 at 0.6538 0.6678 0.2599
O ×2 at 0.7029 0.3576 0.3343
O ×2 at 0.9470 0.6966 0.3411
O ×2 at 0.6601 0.6664 0.0458
O ×1 at 0.0000 0.0000 0.0000
O ×2 at 0.6340 0.0492 0.6694
Volume 342.7 Å³ per formula unit, formation energy -762 kcal/mol

---

### Cu7As6Se13
Space group R3 (No. 146), 78 atoms in the conventional cell
Cell: a = 13.349 Å, c = 11.412 Å
Cu ×9 at 0.6142 0.4380 0.2327
Cu ×9 at 0.4759 0.8484 0.2545
Cu ×3 at 0.3333 0.6667 0.9101
As ×9 at 0.2557 0.3923 0.8927
As ×9 at 0.6820 0.7909 0.2567
Se ×9 at 0.6220 0.0416 0.2954
Se ×9 at 0.6904 0.7525 0.9796
Se ×9 at 0.2973 0.7975 0.3541
Se ×9 at 0.4538 0.8362 0.0409
Se ×3 at 0.3333 0.6667 0.6988
Volume 587.1 Å³ per formula unit, formation energy -62 kcal/mol

---

### Na2CuCeCl6
Space group Fm-3m (No. 225), 40 atoms in the conventional cell
Cell: a = 10.391 Å
Na ×8 at 0.7500 0.7500 0.2500
Ce ×4 at 0.5000 0.0000 0.0000
Cu ×4 at 0.0000 0.0000 0.0000
Cl ×24 at 0.7599 0.5000 0.5000
Volume 280.5 Å³ per formula unit, formation energy -427 kcal/mol

---

### MgMnO3
Space group Pnma (No. 62), 20 atoms in the conventional cell
Cell: a = 5.132 Å, b = 7.168 Å, c = 4.909 Å
Mg ×4 at 0.4342 0.2500 0.0186
Mn ×4 at 0.0000 0.5000 0.0000
O ×4 at 0.9473 0.7500 0.1256
O ×8 at 0.6940 0.0654 0.1880
Volume 45.1 Å³ per formula unit, formation energy -269 kcal/mol